# Crystal structures (calculated, ±0.07 eV per atom)

AlH3O3
Space group P2_1 (No. 4), 56 atoms in the conventional cell
Cell: a = 5.028 Å, b = 9.517 Å, c = 8.617 Å, β = 90.04 °
Al ×2 at 0.0340 0.4935 0.4647; neighbours 6 O at 1.87–1.93 Å
Al ×2 at 0.5608 0.4976 0.9666; neighbours 6 O at 1.86–1.94 Å
Al ×2 at 0.0599 0.4968 0.1327; neighbours 6 O at 1.86–1.92 Å
Al ×2 at 0.5283 0.4951 0.6295; neighbours 6 O at 1.85–1.92 Å
H ×2 at 0.6080 0.7993 0.8491; neighbours 1 O at 0.97 Å
H ×2 at 0.8453 0.6352 0.7654; neighbours 1 O at 0.96 Å
H ×2 at 0.7121 0.3922 0.2848; neighbours 1 O at 0.97 Å
H ×2 at 0.4641 0.2938 0.7971; neighbours 1 O at 0.96 Å
H ×2 at 0.1547 0.7009 0.3208; neighbours 1 O at 0.97 Å
H ×2 at 0.6075 0.6008 0.3795; neighbours 1 O at 0.97 Å
H ×2 at 0.8356 0.2928 0.9955; neighbours 1 O at 0.97 Å
H ×2 at 0.1972 0.6997 0.6213; neighbours 1 O at 0.97 Å
H ×2 at 0.1724 0.6009 0.8770; neighbours 1 O at 0.96 Å
H ×2 at 0.3249 0.2877 0.4956; neighbours 1 O at 0.97 Å
H ×2 at 0.9495 0.3941 0.7163; neighbours 1 O at 0.97 Å
H ×2 at 0.7868 0.7053 0.0801; neighbours 1 O at 0.96 Å
O ×2 at 0.6640 0.6122 0.7906; neighbours 1 H at 0.96 Å, 2 Al at 1.91–1.94 Å
O ×2 at 0.9036 0.3867 0.2953; neighbours 1 H at 0.97 Å, 2 Al at 1.89–1.92 Å
O ×2 at 0.4139 0.3911 0.8017; neighbours 1 H at 0.96 Å, 2 Al at 1.87–1.89 Å
O ×2 at 0.1838 0.6015 0.3038; neighbours 1 H at 0.97 Å, 2 Al at 1.88 Å
O ×2 at 0.7084 0.6001 0.4752; neighbours 1 H at 0.97 Å, 2 Al at 1.89–1.93 Å
O ×2 at 0.8724 0.3920 0.9786; neighbours 1 H at 0.97 Å, 2 Al at 1.86–1.91 Å
O ×2 at 0.3776 0.3971 0.1210; neighbours 1 H at 0.97 Å, 2 Al at 1.86–1.88 Å
O ×2 at 0.2024 0.5983 0.6246; neighbours 1 H at 0.97 Å, 2 Al at 1.90 Å
O ×2 at 0.2452 0.6068 0.9804; neighbours 1 H at 0.96 Å, 2 Al at 1.90–1.92 Å
O ×2 at 0.3465 0.3886 0.4837; neighbours 1 H at 0.97 Å, 2 Al at 1.85 Å
O ×2 at 0.8515 0.3882 0.6198; neighbours 1 H at 0.97 Å, 2 Al at 1.91 Å
O ×2 at 0.7496 0.6097 0.1087; neighbours 1 H at 0.96 Å, 2 Al at 1.88–1.91 Å
Volume 51.5 Å³ per formula unit, formation energy -13.79 eV per formula unit

Li2VO2F
Space group Cm (No. 8), 48 atoms in the conventional cell
Cell: a = 10.111 Å, b = 5.849 Å, c = 8.784 Å, β = 124.81 °
Li ×4 at 0.6441 0.2271 0.1360; neighbours 3 O at 1.83–2.25 Å, 3 F at 2.00–2.35 Å
Li ×2 at 0.9084 0.0000 0.1494; neighbours 3 F at 1.99 Å, 3 O at 2.20 Å
Li ×2 at 0.4178 0.0000 0.1366; neighbours 3 O at 1.83–2.25 Å, 3 F at 2.01–2.35 Å
Li ×2 at 0.0843 0.5000 0.8566; neighbours 4 O at 1.86–2.33 Å, 2 F at 2.05 Å
Li ×4 at 0.8517 0.7292 0.8576; neighbours 4 O at 1.86–2.40 Å, 2 F at 2.04–2.06 Å
Li ×2 at 0.5967 0.5000 0.8545; neighbours 3 F at 1.99 Å, 3 O at 2.12–2.29 Å
V ×4 at 0.0057 0.7585 0.5063; neighbours 5 O at 1.98 Å, 1 F at 2.13 Å, 2 V at 2.81 Å
V ×2 at 0.7484 0.0000 0.4981; neighbours 6 O at 2.00–2.03 Å
V ×2 at 0.7464 0.5000 0.5070; neighbours 5 O at 1.99 Å, 1 F at 2.13 Å, 2 V at 2.81 Å
O ×2 at 0.8453 0.0000 0.3509; neighbours 3 V at 1.99–2.02 Å, 3 Li at 2.20–2.25 Å
O ×4 at 0.0904 0.7557 0.3504; neighbours 3 V at 1.99–2.03 Å, 3 Li at 2.20–2.25 Å
O ×4 at 0.9062 0.7476 0.6451; neighbours 3 V at 1.98–2.01 Å, 3 Li at 2.23–2.29 Å
O ×2 at 0.6527 0.0000 0.6448; neighbours 3 V at 1.98–2.00 Å, 3 Li at 2.33–2.40 Å
O ×2 at 0.0003 0.5000 0.9976; neighbours 6 Li at 1.83–1.86 Å
O ×2 at 0.6629 0.5000 0.6652; neighbours 3 V at 1.98 Å, 3 Li at 2.12–2.15 Å
F ×4 at 0.2523 0.7510 0.0044; neighbours 6 Li at 1.99–2.05 Å
F ×2 at 0.0027 0.0000 0.0017; neighbours 6 Li at 1.99–2.06 Å
F ×2 at 0.8355 0.5000 0.3383; neighbours 3 V at 2.13 Å, 3 Li at 2.35 Å
Volume 53.3 Å³ per formula unit, formation energy -15.89 eV per formula unit

Sr2GeS4
Space group P2_1/m (No. 11), 14 atoms in the conventional cell
Cell: a = 6.678 Å, b = 6.637 Å, c = 8.159 Å, β = 108.16 °
Sr ×2 at 0.7666 0.2500 0.0672; neighbours 8 S at 2.99–3.46 Å
Sr ×2 at 0.7223 0.2500 0.5541; neighbours 8 S at 2.95–3.51 Å
Ge ×2 at 0.2738 0.2500 0.6998; neighbours 4 S at 2.20 Å
S ×4 at 0.5052 0.4953 0.2400; neighbours 1 Ge at 2.20 Å, 4 Sr at 3.00–3.10 Å
S ×2 at 0.0819 0.2500 0.8758; neighbours 1 Ge at 2.20 Å, 4 Sr at 2.95–3.46 Å
S ×2 at 0.9022 0.7500 0.5773; neighbours 1 Ge at 2.20 Å, 4 Sr at 3.02–3.51 Å
Volume 171.8 Å³ per formula unit, formation energy -11.66 eV per formula unit

K2PbCl6
Space group P2_1/c (No. 14), 18 atoms in the conventional cell
Cell: a = 6.984 Å, b = 7.232 Å, c = 12.033 Å, β = 124.85 °
K ×4 at 0.7316 0.0614 0.2495; neighbours 9 Cl at 3.14–3.87 Å
Pb ×2 at 0.0000 0.5000 0.5000; neighbours 6 Cl at 2.49–2.51 Å
Cl ×4 at 0.6742 0.3013 0.4641; neighbours 1 Pb at 2.51 Å, 3 K at 3.14–3.37 Å
Cl ×4 at 0.7701 0.7857 0.4688; neighbours 1 Pb at 2.51 Å, 3 K at 3.19–3.37 Å
Cl ×4 at 0.8195 0.4933 0.2515; neighbours 1 Pb at 2.49 Å, 3 K at 3.18–3.87 Å
Volume 249.4 Å³ per formula unit, formation energy -13.33 eV per formula unit

Cr2W3B3
Space group I4cm (No. 108), 32 atoms in the conventional cell
Cell: a = 5.743 Å, c = 10.565 Å
Cr ×8 at 0.6642 0.1642 0.3553; neighbours 5 B at 2.21–2.37 Å, 6 W at 2.56–3.10 Å, 5 Cr at 2.67–3.04 Å
B ×8 at 0.8843 0.3843 0.4960; neighbours 1 B at 1.88 Å, 3 Cr at 2.21–2.32 Å, 5 W at 2.31–2.37 Å
B ×4 at 0.0000 0.0000 0.2597; neighbours 4 Cr at 2.37 Å, 6 W at 2.43–2.86 Å
W ×8 at 0.8289 0.3289 0.1490; neighbours 5 B at 2.33–2.43 Å, 4 Cr at 2.56–3.10 Å, 7 W at 2.72–3.01 Å
W ×4 at 0.0000 0.0000 0.4895; neighbours 6 B at 2.31–2.86 Å, 4 Cr at 2.57 Å, 4 W at 2.72 Å
Volume 87.1 Å³ per formula unit, formation energy -1.99 eV per formula unit

PuOsB2
Space group Pnma (No. 62), 16 atoms in the conventional cell
Cell: a = 5.774 Å, b = 5.338 Å, c = 6.401 Å
Pu ×4 at 0.0059 0.7500 0.3351; neighbours 8 B at 2.60–2.90 Å, 7 Os at 2.90–3.48 Å, 4 Pu at 3.09–3.40 Å
B ×8 at 0.3649 0.5840 0.5371; neighbours 2 B at 1.77–1.86 Å, 3 Os at 2.25–2.30 Å, 4 Pu at 2.60–2.90 Å
Os ×4 at 0.1850 0.7500 0.8158; neighbours 6 B at 2.25–2.30 Å, 7 Pu at 2.90–3.48 Å, 2 Os at 3.01 Å
Volume 49.3 Å³ per formula unit, formation energy -1.96 eV per formula unit

Li4Fe3V5O16
Space group P1 (No. 1), 28 atoms in the conventional cell
Cell: a = 5.800 Å, b = 5.803 Å, c = 9.365 Å, α = 89.57 °, β = 89.20 °, γ = 60.40 °
Li ×1 at 0.3384 0.3381 0.1048; neighbours 4 O at 1.94–1.95 Å
Li ×1 at 0.0008 0.9922 0.0062; neighbours 4 O at 1.77–1.98 Å
Li ×1 at 0.9991 0.9907 0.5065; neighbours 4 O at 1.77–1.98 Å
Li ×1 at 0.6706 0.6741 0.6065; neighbours 4 O at 1.92–1.95 Å
V ×1 at 0.8333 0.8181 0.2768; neighbours 6 O at 1.85–2.18 Å, 1 Fe at 2.75 Å, 1 V at 2.81 Å
V ×1 at 0.3476 0.3204 0.5079; neighbours 6 O at 1.78–2.04 Å
V ×1 at 0.1806 0.6493 0.7765; neighbours 6 O at 1.84–2.18 Å
V ×1 at 0.6631 0.6686 0.0053; neighbours 6 O at 1.81–2.08 Å
V ×1 at 0.3436 0.8279 0.2895; neighbours 6 O at 1.96–2.00 Å, 1 V at 2.81 Å
Fe ×1 at 0.6553 0.1716 0.7882; neighbours 6 O at 1.95–2.08 Å
Fe ×1 at 0.1671 0.1681 0.7884; neighbours 6 O at 1.97–2.05 Å
Fe ×1 at 0.8344 0.3434 0.2868; neighbours 6 O at 1.95–2.09 Å, 1 V at 2.75 Å
O ×1 at 0.6527 0.1739 0.4097; neighbours 2 V at 1.78–2.18 Å, 1 Li at 1.98 Å, 1 Fe at 2.09 Å
O ×1 at 0.4773 0.0425 0.6575; neighbours 1 Li at 1.92 Å, 1 V at 1.98 Å, 2 Fe at 1.98 Å
O ×1 at 0.3137 0.3608 0.8973; neighbours 1 V at 1.84 Å, 1 Li at 1.95 Å, 2 Fe at 2.00 Å
O ×1 at 0.0025 0.9832 0.6950; neighbours 1 Li at 1.77 Å, 1 V at 1.85 Å, 2 Fe at 1.95–1.97 Å
O ×1 at 0.9911 0.9968 0.1948; neighbours 1 Li at 1.77 Å, 2 V at 1.85–2.00 Å, 1 Fe at 1.95 Å
O ×1 at 0.1711 0.1595 0.4034; neighbours 1 Li at 1.95 Å, 2 V at 1.97–1.98 Å, 1 Fe at 2.03 Å
O ×1 at 0.4754 0.4899 0.6539; neighbours 2 V at 1.87–2.04 Å, 1 Li at 1.95 Å, 1 Fe at 2.04 Å
O ×1 at 0.0452 0.4845 0.6526; neighbours 2 V at 1.91–2.03 Å, 1 Li at 1.94 Å, 1 Fe at 2.05 Å
O ×1 at 0.8249 0.3329 0.9055; neighbours 1 V at 1.94 Å, 1 Li at 1.96 Å, 2 Fe at 2.00–2.03 Å
O ×1 at 0.1713 0.6634 0.3978; neighbours 1 Li at 1.94 Å, 3 V at 1.96–2.06 Å
O ×1 at 0.9646 0.5268 0.1546; neighbours 2 V at 1.87–2.08 Å, 1 Li at 1.94 Å, 1 Fe at 2.00 Å
O ×1 at 0.5210 0.5286 0.1573; neighbours 1 Li at 1.94 Å, 2 V at 1.96–1.99 Å, 1 Fe at 2.01 Å
O ×1 at 0.6805 0.6794 0.3994; neighbours 2 V at 1.85–2.00 Å, 1 Li at 1.94 Å, 1 Fe at 2.00 Å
O ×1 at 0.8209 0.8243 0.9081; neighbours 2 V at 1.81–2.18 Å, 1 Li at 1.98 Å, 1 Fe at 2.08 Å
O ×1 at 0.5215 0.9639 0.1589; neighbours 3 V at 1.93–2.07 Å, 1 Li at 1.95 Å
O ×1 at 0.3328 0.8273 0.9032; neighbours 1 Li at 1.92 Å, 2 V at 1.93–2.05 Å, 1 Fe at 2.03 Å
Volume 274.0 Å³ per formula unit, formation energy -62.98 eV per formula unit

NaLi2La3Ti6O18
Space group Cm (No. 8), 60 atoms in the conventional cell
Cell: a = 17.244 Å, b = 7.617 Å, c = 5.514 Å, β = 108.37 °
Na ×2 at 0.7496 0.5000 0.2969; neighbours 9 O at 2.41–3.00 Å
Li ×2 at 0.9139 0.0000 0.0400; neighbours 4 O at 2.01–2.47 Å
Li ×2 at 0.7663 0.0000 0.4129; neighbours 3 O at 1.97–1.99 Å
La ×2 at 0.5833 0.0000 0.6093; neighbours 12 O at 2.39–3.07 Å
La ×2 at 0.5816 0.5000 0.6082; neighbours 12 O at 2.38–3.09 Å
La ×2 at 0.9191 0.5000 0.9495; neighbours 12 O at 2.44–3.11 Å
Ti ×4 at 0.7541 0.7535 0.7830; neighbours 6 O at 1.82–2.12 Å
Ti ×4 at 0.5876 0.2537 0.1155; neighbours 6 O at 1.82–2.15 Å
Ti ×4 at 0.9093 0.2458 0.4342; neighbours 6 O at 1.80–2.13 Å
O ×4 at 0.6631 0.2769 0.9085; neighbours 2 Ti at 1.92–1.99 Å, 2 La at 2.48–2.76 Å, 1 Na at 2.77 Å
O ×2 at 0.7287 0.0000 0.7151; neighbours 2 Ti at 1.94 Å, 1 Li at 1.97 Å, 1 La at 2.39 Å
O ×4 at 0.6612 0.7135 0.4301; neighbours 2 Ti at 1.82–2.12 Å, 1 Na at 2.49 Å, 2 La at 2.52–2.90 Å
O ×4 at 0.5039 0.7906 0.2706; neighbours 2 Ti at 1.92–2.13 Å, 3 La at 2.49–2.93 Å
O ×2 at 0.5590 0.5000 0.0607; neighbours 2 Ti at 1.94 Å, 1 Li at 2.47 Å, 2 La at 2.64–2.92 Å
O ×2 at 0.5992 0.0000 0.0990; neighbours 2 Ti at 1.95 Å, 3 La at 2.63–2.95 Å
O ×4 at 0.9964 0.7160 0.7497; neighbours 2 Ti at 1.93–2.15 Å, 3 La at 2.51–2.86 Å
O ×4 at 0.8250 0.7797 0.5563; neighbours 2 Ti at 1.80–2.01 Å, 1 Li at 1.99 Å, 1 Na at 2.67 Å, 1 La at 3.11 Å
O ×2 at 0.8958 0.5000 0.3922; neighbours 2 Ti at 1.96 Å, 1 Na at 2.41 Å, 3 La at 2.60–3.07 Å
O ×2 at 0.9370 0.0000 0.4201; neighbours 2 Ti at 1.94 Å, 1 Li at 2.01 Å, 1 La at 2.38 Å
O ×4 at 0.8439 0.2215 0.0618; neighbours 2 Ti at 1.82–2.02 Å, 1 Li at 2.10 Å, 1 La at 2.66 Å
O ×2 at 0.7701 0.5000 0.7764; neighbours 2 Ti at 1.95 Å, 2 La at 2.44–3.09 Å, 2 Na at 2.55–3.00 Å
Volume 343.7 Å³ per formula unit, formation energy -99.53 eV per formula unit


# Crystal structures (±0.05 eV/atom)

### KLuS2
Space group R-3m (No. 166), 12 atoms in the conventional cell
Cell: a = 3.935 Å, c = 21.732 Å
K ×3; neighbours 6 S at 3.14 Å
Lu ×3; neighbours 6 S at 2.70 Å
S ×6; neighbours 3 Lu at 2.70 Å, 3 K at 3.14 Å
Volume 97.2 Å³ per formula unit, formation energy -2.162 eV/atom

### MnV5H20NO22
Space group P-1 (No. 2), 98 atoms in the conventional cell
Cell: a = 8.702 Å, b = 10.958 Å, c = 11.142 Å, α = 64.46 °, β = 72.88 °, γ = 72.59 °
Mn ×2; neighbours 6 O at 2.15–2.21 Å
V ×2; neighbours 6 O at 1.68–2.11 Å
V ×2; neighbours 6 O at 1.61–2.23 Å
V ×2; neighbours 6 O at 1.61–2.23 Å
V ×2; neighbours 6 O at 1.60–2.31 Å
V ×2; neighbours 6 O at 1.59–2.35 Å
H ×2; neighbours 1 N at 1.03 Å
H ×2; neighbours 1 N at 1.02 Å
H ×2; neighbours 1 N at 1.03 Å
H ×2; neighbours 1 N at 1.02 Å
H ×2; neighbours 1 O at 0.97 Å
H ×2; neighbours 1 O at 0.97 Å
H ×2; neighbours 1 O at 0.98 Å
H ×2; neighbours 1 O at 0.98 Å
H ×2; neighbours 1 O at 0.98 Å
H ×2; neighbours 1 O at 0.98 Å
H ×2; neighbours 1 O at 0.98 Å
H ×2; neighbours 1 O at 0.98 Å
H ×2; neighbours 1 O at 0.97 Å
H ×2; neighbours 1 O at 0.98 Å
H ×2; neighbours 1 O at 0.96 Å
H ×2; neighbours 1 O at 0.97 Å
H ×2; neighbours 1 O at 0.97 Å
H ×2; neighbours 1 O at 0.97 Å
H ×2; neighbours 1 O at 0.97 Å
H ×2; neighbours 1 O at 0.97 Å
N ×2; neighbours 4 H at 1.02 Å
O ×2; neighbours 6 V at 2.11–2.35 Å
O ×2; neighbours 3 V at 1.93–2.00 Å
O ×2; neighbours 2 V at 1.83–1.89 Å
O ×2; neighbours 1 V at 1.61 Å
O ×2; neighbours 2 V at 1.68–2.05 Å
O ×2; neighbours 2 V at 1.81–1.90 Å
O ×2; neighbours 3 V at 1.89–2.00 Å
O ×2; neighbours 2 V at 1.70–2.02 Å
O ×2; neighbours 2 V at 1.82 Å
O ×2; neighbours 1 V at 1.60 Å
O ×2; neighbours 2 V at 1.82 Å
O ×2; neighbours 1 V at 1.61 Å
O ×2; neighbours 2 V at 1.82–1.87 Å
O ×2; neighbours 1 V at 1.59 Å
O ×2; neighbours 2 H at 0.97 Å, 1 Mn at 2.20 Å
O ×2; neighbours 2 H at 0.97 Å, 1 Mn at 2.15 Å
O ×2; neighbours 2 H at 0.98 Å, 1 Mn at 2.15 Å
O ×2; neighbours 2 H at 0.98 Å, 1 Mn at 2.21 Å
O ×2; neighbours 2 H at 0.97 Å, 1 Mn at 2.17 Å
O ×2; neighbours 2 H at 0.97 Å, 1 Mn at 2.16 Å
O ×2; neighbours 2 H at 0.96 Å
O ×2; neighbours 2 H at 0.97 Å
Volume 448.9 Å³ per formula unit, formation energy -1.550 eV/atom

### Ba3ErRuIrO9
Space group P6_3mc (No. 186), 30 atoms in the conventional cell
Cell: a = 5.848 Å, c = 14.434 Å
Ba ×2; neighbours 12 O at 2.93–2.96 Å
Ba ×2; neighbours 12 O at 2.89–3.02 Å
Ba ×2; neighbours 12 O at 2.88–3.09 Å
Er ×2; neighbours 6 O at 2.16–2.20 Å
Ir ×2; neighbours 6 O at 1.96–2.03 Å, 1 Ru at 2.49 Å
Ru ×2; neighbours 6 O at 1.92–2.01 Å, 1 Ir at 2.49 Å
O ×6; neighbours 1 Ru at 2.01 Å, 1 Ir at 2.03 Å, 4 Ba at 2.88–2.93 Å
O ×6; neighbours 1 Ru at 1.92 Å, 1 Er at 2.20 Å, 4 Ba at 2.93–3.09 Å
O ×6; neighbours 1 Ir at 1.96 Å, 1 Er at 2.16 Å, 4 Ba at 2.93–3.02 Å
Volume 213.7 Å³ per formula unit, formation energy -2.446 eV/atom